Z6Ta4Al43, Z = Nd, Sm, Gd, Tb, Dy, Ho, Er and Tm, space group P6_3/mcm (No. 193) (calculated, from a machine-learned potential, ±5 kJ/mol per atom)

| compound | a (Å) | c (Å) | volume per formula unit (Å³) | Z–Al distance (Å) | energy of formation (kJ/mol) |
| --- | --- | --- | --- | --- | --- |
| Nd6Ta4Al43 | 11.112 | 17.930 | 958.7 | 3.07 | -1776 |
| Sm6Ta4Al43 | 11.084 | 17.856 | 949.9 | 3.06 | -1770 |
| Gd6Ta4Al43 | 11.066 | 17.807 | 944.1 | 3.05 | -1728 |
| Tb6Ta4Al43 | 11.047 | 17.762 | 938.6 | 3.04 | -1750 |
| Dy6Ta4Al43 | 11.041 | 17.724 | 935.5 | 3.04 | -1742 |
| Ho6Ta4Al43 | 11.029 | 17.705 | 932.5 | 3.03 | -1733 |
| Er6Ta4Al43 | 11.019 | 17.680 | 929.5 | 3.03 | -1707 |
| Tm6Ta4Al43 | 11.015 | 17.653 | 927.5 | 3.03 | -1675 |


X6Ti4Al43, X = Tb, Dy, Ho, Er, Tm and Lu, space group P6_3/mcm (No. 193)

compound,a (Å),c (Å),volume per formula unit (Å³),formation energy (kJ/mol)
Tb6Ti4Al43,11.012,17.762,932.6,-1849
Dy6Ti4Al43,11.003,17.730,929.4,-1843
Ho6Ti4Al43,10.991,17.706,926.3,-1837
Er6Ti4Al43,10.981,17.680,923.1,-1811
Tm6Ti4Al43,10.975,17.657,921.0,-1780
Lu6Ti4Al43,10.960,17.606,915.8,-1682


Q6V4Al43, Q = Nd, Sm, Tb, Dy, Ho and Er, space group P6_3/mcm (No. 193) (±0.05 eV/atom)

| compound | a (Å) | c (Å) | Q–Al distance (Å) | energy of formation (eV/atom) |
| --- | --- | --- | --- | --- |
| Nd6V4Al43 | 10.983 | 17.819 | 3.08 | -0.342 |
| Sm6V4Al43 | 10.952 | 17.742 | 3.07 | -0.342 |
| Tb6V4Al43 | 10.913 | 17.646 | 3.05 | -0.340 |
| Dy6V4Al43 | 10.905 | 17.611 | 3.04 | -0.339 |
| Ho6V4Al43 | 10.896 | 17.582 | 3.04 | -0.338 |
| Er6V4Al43 | 10.886 | 17.553 | 3.03 | -0.333 |